# Crystal structures (calculated, ±0.07 eV/atom)

### Sr4SiN4
Space group Pnna (No. 52), 36 atoms in the conventional cell
Cell: a = 5.910 Å, b = 11.724 Å, c = 9.775 Å
Sr ×8 at 0.1152 0.3736 0.1027; neighbours 5 N at 2.47–3.42 Å
Sr ×4 at 0.7500 0.5000 0.5721; neighbours 6 N at 2.56–3.29 Å
Sr ×4 at 0.6405 0.2500 0.2500; neighbours 4 N at 2.44–2.46 Å
Si ×4 at 0.7500 0.5000 0.2530; neighbours 4 N at 1.79–1.82 Å
N ×8 at 0.5317 0.4327 0.1496; neighbours 1 Si at 1.82 Å, 5 Sr at 2.44–3.29 Å
N ×8 at 0.8933 0.1066 0.1486; neighbours 1 Si at 1.79 Å, 5 Sr at 2.46–3.42 Å
Volume 169.3 Å³ per formula unit, formation energy -0.849 eV/atom

---

### Ta5Si3N
Space group P6_3/mcm (No. 193), 18 atoms in the conventional cell
Cell: a = 7.432 Å, c = 5.356 Å
Ta ×6 at 0.0000 0.7646 0.2500; neighbours 2 N at 2.20 Å, 5 Si at 2.62–2.96 Å, 4 Ta at 3.20 Å
Ta ×4 at 0.6667 0.3333 0.0000; neighbours 6 Si at 2.63 Å, 8 Ta at 2.68–3.20 Å
Si ×6 at 0.0000 0.4052 0.2500; neighbours 9 Ta at 2.62–2.96 Å
N ×2 at 0.0000 0.0000 0.0000; neighbours 6 Ta at 2.20 Å
Volume 128.1 Å³ per formula unit, formation energy -0.742 eV/atom

---

### Si2TeN2
Space group Cmc2_1 (No. 36), 20 atoms in the conventional cell
Cell: a = 11.885 Å, b = 5.584 Å, c = 4.974 Å
Si ×8 at 0.3029 0.3555 0.3610; neighbours 3 N at 1.74 Å, 1 Te at 2.49 Å
Te ×4 at 0.5000 0.7588 0.9765; neighbours 2 Si at 2.49 Å
N ×8 at 0.2624 0.3829 0.6976; neighbours 3 Si at 1.74 Å
Volume 82.5 Å³ per formula unit, formation energy -0.614 eV/atom

---

### Ti3Si6N11
Space group P4bm (No. 100), 40 atoms in the conventional cell
Cell: a = 9.637 Å, c = 4.771 Å
Ti ×4 at 0.3026 0.8026 0.9366; neighbours 6 N at 2.06–2.79 Å, 1 Si at 2.55 Å
Ti ×2 at 0.5000 0.5000 0.9630; neighbours 8 N at 2.33–2.43 Å
Si ×8 at 0.4177 0.2962 0.5308; neighbours 4 N at 1.69–1.72 Å
Si ×4 at 0.8803 0.3803 0.0503; neighbours 4 N at 1.64–1.75 Å, 1 Ti at 2.55 Å
N ×8 at 0.3185 0.4245 0.6793; neighbours 2 Si at 1.69–1.72 Å, 2 Ti at 2.06–2.33 Å
N ×8 at 0.4111 0.2880 0.1745; neighbours 2 Si at 1.70–1.75 Å, 2 Ti at 2.36–2.43 Å
N ×4 at 0.8433 0.3433 0.6997; neighbours 3 Si at 1.72–1.75 Å, 1 Ti at 2.29 Å
N ×2 at 0.5000 0.0000 0.0935; neighbours 2 Si at 1.64 Å, 2 Ti at 2.79 Å
Volume 221.5 Å³ per formula unit, formation energy -1.020 eV/atom

---

### U4SiN3
Space group I4/mmm (No. 139), 16 atoms in the conventional cell
Cell: a = 5.134 Å, c = 10.018 Å
U ×4 at 0.0000 0.5000 0.5000; neighbours 4 N at 2.50–2.57 Å, 2 Si at 2.57 Å
U ×4 at 0.0000 0.0000 0.2317; neighbours 5 N at 2.32–2.57 Å, 1 Si at 2.69 Å
Si ×2 at 0.0000 0.0000 0.5000; neighbours 6 U at 2.57–2.69 Å
N ×4 at 0.0000 0.5000 0.2500; neighbours 6 U at 2.50–2.57 Å
N ×2 at 0.5000 0.5000 0.5000; neighbours 6 U at 2.32–2.57 Å
Volume 132.0 Å³ per formula unit, formation energy -0.953 eV/atom

---

### VSiN2
Space group Pna2_1 (No. 33), 16 atoms in the conventional cell
Cell: a = 5.078 Å, b = 6.957 Å, c = 4.732 Å
V ×4 at 0.5527 0.3713 0.9644; neighbours 5 N at 2.09–2.54 Å
Si ×4 at 0.5690 0.8742 0.0060; neighbours 4 N at 1.71–1.75 Å
N ×4 at 0.5423 0.9132 0.3671; neighbours 2 Si at 1.71–1.74 Å, 2 V at 2.09–2.13 Å
N ×4 at 0.5969 0.3385 0.4325; neighbours 2 Si at 1.74 Å, 3 V at 2.16–2.54 Å
Volume 41.8 Å³ per formula unit, formation energy -0.816 eV/atom

---

### V5Si3N
Space group P6_3/mcm (No. 193), 18 atoms in the conventional cell
Cell: a = 7.075 Å, c = 4.948 Å
V ×6 at 0.0000 0.7717 0.2500; neighbours 2 N at 2.03 Å, 5 Si at 2.52–2.79 Å, 6 V at 2.80–3.07 Å
V ×4 at 0.6667 0.3333 0.0000; neighbours 6 Si at 2.47 Å, 8 V at 2.47–3.07 Å
Si ×6 at 0.0000 0.4102 0.2500; neighbours 9 V at 2.47–2.79 Å
N ×2 at 0.0000 0.0000 0.0000; neighbours 6 V at 2.03 Å
Volume 107.2 Å³ per formula unit, formation energy -0.704 eV/atom

---

### VSi7N10
Space group Pc (No. 7), 36 atoms in the conventional cell
Cell: a = 6.665 Å, b = 6.821 Å, c = 9.626 Å, β = 105.76 °
V ×2 at 0.9829 0.9292 0.6899; neighbours 4 N at 2.18–2.35 Å
Si ×2 at 0.5377 0.9781 0.8225; neighbours 4 N at 1.67–1.83 Å, 1 Si at 2.54 Å
Si ×2 at 0.3478 0.0218 0.0169; neighbours 4 N at 1.66–1.79 Å, 1 Si at 2.54 Å
Si ×2 at 0.1131 0.3991 0.0731; neighbours 4 N at 1.69–1.76 Å
Si ×2 at 0.6622 0.3597 0.9921; neighbours 4 N at 1.70–1.74 Å
Si ×2 at 0.8448 0.6179 0.8111; neighbours 4 N at 1.68–1.80 Å
Si ×2 at 0.2988 0.6201 0.8822; neighbours 4 N at 1.70–1.73 Å
Si ×2 at 0.4858 0.3673 0.6864; neighbours 4 N at 1.71–1.72 Å
N ×2 at 0.7423 0.8426 0.8133; neighbours 2 Si at 1.67 Å, 1 V at 2.32 Å
N ×2 at 0.5616 0.1298 0.9726; neighbours 3 Si at 1.70–1.76 Å
N ×2 at 0.3058 0.8718 0.8595; neighbours 3 Si at 1.73–1.83 Å, 1 V at 2.35 Å
N ×2 at 0.1530 0.1622 0.0361; neighbours 2 Si at 1.66–1.69 Å, 1 V at 2.19 Å
N ×2 at 0.2915 0.5055 0.7238; neighbours 3 Si at 1.70–1.73 Å
N ×2 at 0.4418 0.1210 0.6695; neighbours 3 Si at 1.71–1.74 Å
N ×2 at 0.8881 0.3730 0.1344; neighbours 3 Si at 1.74–1.80 Å, 1 V at 2.18 Å
N ×2 at 0.0792 0.5725 0.9372; neighbours 3 Si at 1.72–1.73 Å
N ×2 at 0.7035 0.4124 0.8261; neighbours 3 Si at 1.72 Å
N ×2 at 0.5023 0.5415 0.0227; neighbours 3 Si at 1.71 Å
Volume 210.6 Å³ per formula unit, formation energy -1.009 eV/atom